Crystal structure (computed, machine-learned potential, ±0.03 eV/atom)

### TeO4
Space group P-1 (No. 2), 10 atoms in the conventional cell
Cell: a = 4.695 Å, b = 5.173 Å, c = 5.694 Å, α = 63.05 °, β = 86.30 °, γ = 82.50 °
Te ×1 at 0.5000 0.5000 0.0000
Te ×1 at 0.0000 0.0000 0.0000
O ×2 at 0.7194 0.2338 0.3164
O ×2 at 0.2199 0.0471 0.6823
O ×2 at 0.7536 0.3519 0.7987
O ×2 at 0.2531 0.2118 0.0710
Volume 61.1 Å³ per formula unit, formation energy -0.543 eV/atom